## Reactions of solids, 0 K (computed)

BeBr2 + BaI2 → BeI2 + BaBr2   0.07 ± 0.04 eV
3 BaCl2 + 2 LaI3 → 3 BaI2 + 2 LaCl3   -0.42 ± 0.12 eV


Mg3N2 + 2 LuCl3 = 3 MgCl2 + 2 LuN
Formation energies (kcal/mol): Mg3N2 −104.6; LuCl3 −227.8; MgCl2 −153.8; LuN −92.4.
ΔE = 3×(−153.8) + 2×(−92.4) − 1×(−104.6) − 2×(−227.8) ≈ −86 ± 10 kcal/mol

2 BaO + HfF4 = 2 BaF2 + HfO2
Formation energies (kcal/mol): BaO −132; HfF4 −464; BaF2 −290; HfO2 −268.
ΔE = 2×(−290) + 1×(−268) − 2×(−132) − 1×(−464) = −120 ± 3 kcal/mol

MgS + CdSe = MgSe + CdS
Formation energies (kcal/mol): MgS −80.5; CdSe −34.7; MgSe −70.2; CdS −36.9.
ΔE = 1×(−70.2) + 1×(−36.9) − 1×(−80.5) − 1×(−34.7) ≈ 8 ± 3 kcal/mol

4 GdCl3 + Zr3N4 = 4 GdN + 3 ZrCl4
Formation energies (kcal/mol): GdCl3 −243; Zr3N4 −272; GdN −81; ZrCl4 −236.
ΔE = 4×(−81) + 3×(−236) − 4×(−243) − 1×(−272) = 212 ± 18 kcal/mol


3 MgS + 2 YBr3 -> 3 MgBr2 + Y2S3
Formation energies (kJ/mol): MgS -336.8; YBr3 -834.0; MgBr2 -512.0; Y2S3 -1175.5.
ΔE = 3×(-512.0) + 1×(-1175.5) − 3×(-336.8) − 2×(-834.0) ≈ -33 ± 30 kJ/mol

4 LuI3 + 3 HfF4 -> 4 LuF3 + 3 HfI4
Formation energies (kJ/mol): LuI3 -557.7; HfF4 -1941.1; LuF3 -1683.2; HfI4 -496.3.
ΔE = 4×(-1683.2) + 3×(-496.3) − 4×(-557.7) − 3×(-1941.1) ≈ -168 ± 20 kJ/mol

ZrCl4 + HfS2 -> ZrS2 + HfCl4
Formation energies (kJ/mol): ZrCl4 -988; HfS2 -515; ZrS2 -504; HfCl4 -1003.
ΔE = 1×(-504) + 1×(-1003) − 1×(-988) − 1×(-515) = -4 ± 18 kJ/mol

4 LaI3 + 3 ZrO2 -> 2 La2O3 + 3 ZrI4
Formation energies (kJ/mol): LaI3 -673; ZrO2 -1100; La2O3 -1792; ZrI4 -498.
ΔE = 2×(-1792) + 3×(-498) − 4×(-673) − 3×(-1100) = 914 ± 40 kJ/mol

3 AgI + GaN -> Ag3N + GaI3
Formation energies (kJ/mol): AgI -62.3; GaN -131.9; Ag3N 318.7; GaI3 -224.8.
ΔE = 1×(318.7) + 1×(-224.8) − 3×(-62.3) − 1×(-131.9) ≈ 413 ± 30 kJ/mol

3 MgBr2 + 2 NdF3 -> 3 MgF2 + 2 NdBr3
Formation energies (kJ/mol): MgBr2 -512; NdF3 -1699; MgF2 -1127; NdBr3 -842.
ΔE = 3×(-1127) + 2×(-842) − 3×(-512) − 2×(-1699) = -131 ± 12 kJ/mol

3 MgCl2 + Al2S3 -> 3 MgS + 2 AlCl3
Formation energies (kJ/mol): MgCl2 -644; Al2S3 -638; MgS -337; AlCl3 -711.
ΔE = 3×(-337) + 2×(-711) − 3×(-644) − 1×(-638) = 137 ± 30 kJ/mol

6 LiCl + Lu2O3 -> 3 Li2O + 2 LuCl3
Formation energies (kJ/mol): LiCl -410; Lu2O3 -1917; Li2O -601; LuCl3 -953.
ΔE = 3×(-601) + 2×(-953) − 6×(-410) − 1×(-1917) = 668 ± 30 kJ/mol


2 MgCl2 + ZrO2 ⟶ 2 MgO + ZrCl4
Formation energies (kcal/mol): MgCl2 -153.8; ZrO2 -262.9; MgO -144.3; ZrCl4 -236.2.
ΔE = 2×(-144.3) + 1×(-236.2) − 2×(-153.8) − 1×(-262.9) ≈ 46 ± 3 kcal/mol

MgSe + BaCl2 ⟶ MgCl2 + BaSe
Formation energies (kcal/mol): MgSe -70; BaCl2 -207; MgCl2 -154; BaSe -110.
ΔE = 1×(-154) + 1×(-110) − 1×(-70) − 1×(-207) = 13 ± 3 kcal/mol

Li2Se + Ag2Te ⟶ Li2Te + Ag2Se
Formation energies (kcal/mol): Li2Se -100.5; Ag2Te -7.9; Li2Te -83.1; Ag2Se -9.9.
ΔE = 1×(-83.1) + 1×(-9.9) − 1×(-100.5) − 1×(-7.9) ≈ 15 ± 4 kcal/mol

La2O3 + 2 GdCl3 ⟶ 2 LaCl3 + Gd2O3
Formation energies (kcal/mol): La2O3 -428; GdCl3 -243; LaCl3 -257; Gd2O3 -440.
ΔE = 2×(-257) + 1×(-440) − 1×(-428) − 2×(-243) = -40 ± 5 kcal/mol

Ga2O3 + 2 YI3 ⟶ 2 GaI3 + Y2O3
Formation energies (kcal/mol): Ga2O3 -263; YI3 -151; GaI3 -54; Y2O3 -460.
ΔE = 2×(-54) + 1×(-460) − 1×(-263) − 2×(-151) = -3 ± 5 kcal/mol

3 RbF + NdCl3 ⟶ 3 RbCl + NdF3
Formation energies (kcal/mol): RbF -133; NdCl3 -248; RbCl -104; NdF3 -406.
ΔE = 3×(-104) + 1×(-406) − 3×(-133) − 1×(-248) = -71 ± 1.7 kcal/mol


3 LiF + LuN = Li3N + LuF3   4.10 ± 0.3 eV
2 SrO + ZrS2 = 2 SrS + ZrO2   -3.82 ± 0.16 eV
Al2S3 + 2 GaF3 = 2 AlF3 + Ga2S3   -5.60 ± 0.3 eV


2 Na2Te + ZrI4 -> 4 NaI + ZrTe2   -315 ± 30 kJ/mol
Ag2Se + CaO -> Ag2O + CaSe   195 ± 14 kJ/mol
MgBr2 + ZnO -> MgO + ZnBr2   -60 ± 8 kJ/mol
3 MgCl2 + 2 GaN -> Mg3N2 + 2 GaCl3   713 ± 40 kJ/mol
4 LuN + 3 HfCl4 -> 4 LuCl3 + Hf3N4   -448 ± 80 kJ/mol
Ag2O + BeTe -> Ag2Te + BeO   -501 ± 14 kJ/mol